## Relaxed crystal structures (computed, from a machine-learned potential, ±0.03 eV/atom)

### Sr10Al6O19
Space group C2/c (No. 15), 280 atoms in the conventional cell
Cell: a = 34.373 Å, b = 7.806 Å, c = 15.683 Å, β = 103.65 °
Sr ×8 at 0.8747 0.2469 0.1784; neighbours 9 O at 2.40–3.30 Å
Sr ×8 at 0.7520 0.7507 0.6170; neighbours 9 O at 2.33–3.20 Å
Sr ×8 at 0.6265 0.2473 0.3287; neighbours 9 O at 2.53–3.34 Å
Sr ×8 at 0.5644 0.9540 0.6686; neighbours 6 O at 2.35–2.51 Å
Sr ×8 at 0.8694 0.2360 0.9378; neighbours 7 O at 2.49–2.98 Å
Sr ×8 at 0.6194 0.1989 0.5760; neighbours 7 O at 2.34–2.94 Å
Sr ×8 at 0.9987 0.2429 0.4738; neighbours 8 O at 2.54–3.12 Å
Sr ×4 at 0.5000 0.6600 0.7500; neighbours 8 O at 2.42–3.28 Å
Sr ×8 at 0.8134 0.9736 0.0228; neighbours 6 O at 2.35–2.52 Å
Sr ×8 at 0.7503 0.7724 0.1525; neighbours 9 O at 2.56–3.39 Å
Sr ×4 at 0.0000 0.7162 0.7500; neighbours 8 O at 2.42–3.21 Å
Al ×8 at 0.9432 0.4647 0.5886; neighbours 4 O at 1.75 Å
Al ×8 at 0.5739 0.4880 0.6513; neighbours 4 O at 1.73–1.78 Å
Al ×8 at 0.8059 0.5059 0.0377; neighbours 4 O at 1.74–1.77 Å
Al ×8 at 0.6790 0.4635 0.7144; neighbours 4 O at 1.73–1.79 Å
Al ×8 at 0.6857 0.9880 0.2379; neighbours 4 O at 1.72–1.77 Å
Al ×8 at 0.9359 0.9792 0.0664; neighbours 4 O at 1.73–1.80 Å
O ×8 at 0.9948 0.4994 0.6243; neighbours 1 Al at 1.75 Å, 5 Sr at 2.35–3.28 Å
O ×8 at 0.6868 0.2383 0.7301; neighbours 2 Al at 1.77 Å, 4 Sr at 2.74–2.94 Å
O ×8 at 0.7446 0.9836 0.0169; neighbours 1 Al at 1.75 Å, 5 Sr at 2.35–3.36 Å
O ×8 at 0.5550 0.4637 0.0383; neighbours 2 Al at 1.78–1.80 Å, 3 Sr at 2.54–2.98 Å
O ×8 at 0.9350 0.1571 0.7845; neighbours 1 Al at 1.73 Å, 3 Sr at 2.42–2.53 Å
O ×8 at 0.6374 0.0496 0.1836; neighbours 1 Al at 1.75 Å, 5 Sr at 2.46–3.30 Å
O ×8 at 0.8211 0.2919 0.0307; neighbours 1 Al at 1.76 Å, 5 Sr at 2.49–3.02 Å
O ×8 at 0.8152 0.0525 0.6814; neighbours 1 Al at 1.74 Å, 5 Sr at 2.48–3.20 Å
O ×8 at 0.9179 0.4839 0.1699; neighbours 1 Al at 1.75 Å, 4 Sr at 2.40–3.21 Å
O ×8 at 0.6126 0.5335 0.4266; neighbours 1 Al at 1.75 Å, 4 Sr at 2.45–2.82 Å
O ×8 at 0.7016 0.5357 0.6332; neighbours 1 Al at 1.73 Å, 4 Sr at 2.43–2.91 Å
O ×8 at 0.6665 0.1750 0.4904; neighbours 1 Al at 1.74 Å, 4 Sr at 2.34–3.39 Å
O ×8 at 0.9770 0.0656 0.1397; neighbours 1 Al at 1.73 Å, 3 Sr at 2.42–2.55 Å
O ×8 at 0.9374 0.7548 0.0650; neighbours 2 Al at 1.75 Å, 4 Sr at 2.62–3.25 Å
O ×8 at 0.6903 0.0366 0.3489; neighbours 2 Al at 1.75–1.77 Å, 4 Sr at 2.70–3.14 Å
O ×8 at 0.9268 0.5603 0.4847; neighbours 1 Al at 1.76 Å, 4 Sr at 2.49–2.92 Å
O ×8 at 0.8733 0.0189 0.3359; neighbours 2 Al at 1.78 Å, 4 Sr at 2.58–3.34 Å
O ×8 at 0.9372 0.7726 0.8316; neighbours 1 Al at 1.76 Å, 5 Sr at 2.49–2.82 Å
O ×8 at 0.7724 0.4352 0.7908; neighbours 1 Al at 1.72 Å, 3 Sr at 2.33–2.67 Å
Volume 511.1 Å³ per formula unit, formation energy -3.326 eV/atom

### SrAl22O34
Space group P2_1/m (No. 11), 114 atoms in the conventional cell
Cell: a = 9.655 Å, b = 11.153 Å, c = 11.706 Å, β = 105.83 °
Sr ×2 at 0.8059 0.2500 0.9808; neighbours 7 O at 2.56–3.33 Å
Al ×2 at 0.5000 0.0000 0.5000; neighbours 6 O at 1.88 Å
Al ×4 at 0.1563 0.1245 0.7161; neighbours 6 O at 1.79–2.07 Å
Al ×4 at 0.4039 0.0004 0.7161; neighbours 6 O at 1.80–2.06 Å
Al ×2 at 0.0005 0.2500 0.5016; neighbours 6 O at 1.87 Å
Al ×4 at 0.0509 0.9999 0.1500; neighbours 4 O at 1.69–1.79 Å
Al ×4 at 0.6522 0.1248 0.7074; neighbours 6 O at 1.80–1.98 Å
Al ×2 at 0.9026 0.2500 0.7103; neighbours 6 O at 1.79–1.99 Å
Al ×4 at 0.8501 0.9992 0.5498; neighbours 4 O at 1.79 Å
Al ×2 at 0.6489 0.2500 0.4468; neighbours 4 O at 1.79–1.82 Å
Al ×4 at 0.8460 0.1235 0.2894; neighbours 6 O at 1.80–2.01 Å
Al ×2 at 0.5524 0.2500 0.1470; neighbours 4 O at 1.71–1.77 Å
Al ×2 at 0.4519 0.2500 0.8530; neighbours 4 O at 1.71–1.80 Å
Al ×2 at 0.3493 0.2500 0.5495; neighbours 4 O at 1.79–1.81 Å
Al ×2 at 0.0989 0.2500 0.2887; neighbours 6 O at 1.81–2.02 Å
Al ×4 at 0.3458 0.1263 0.2833; neighbours 6 O at 1.79–2.08 Å
O ×4 at 0.4052 0.9981 0.2171; neighbours 3 Al at 1.79 Å
O ×4 at 0.0446 0.1334 0.4008; neighbours 4 Al at 1.80–2.02 Å
O ×4 at 0.3096 0.9982 0.4007; neighbours 4 Al at 1.79–2.08 Å
O ×2 at 0.9050 0.2500 0.2127; neighbours 3 Al at 1.84 Å, 1 Sr at 2.62 Å
O ×4 at 0.1543 0.1255 0.2126; neighbours 3 Al at 1.76–1.81 Å
O ×2 at 0.0000 0.0000 0.0000; neighbours 2 Al at 1.69 Å, 2 Sr at 3.33 Å
O ×4 at 0.8434 0.1300 0.7951; neighbours 3 Al at 1.79–1.85 Å, 1 Sr at 2.66 Å
O ×4 at 0.0955 0.9991 0.7876; neighbours 3 Al at 1.76–1.81 Å
O ×2 at 0.7038 0.2500 0.6085; neighbours 4 Al at 1.82–1.96 Å
O ×4 at 0.9526 0.1324 0.6000; neighbours 4 Al at 1.79–2.07 Å
O ×4 at 0.5443 0.1173 0.3996; neighbours 4 Al at 1.79–2.04 Å
O ×2 at 0.8118 0.2500 0.4003; neighbours 4 Al at 1.80–2.00 Å
O ×4 at 0.7970 0.9988 0.3898; neighbours 4 Al at 1.80–2.00 Å
O ×2 at 0.4032 0.2500 0.2067; neighbours 3 Al at 1.76–1.81 Å
O ×4 at 0.6566 0.1247 0.2127; neighbours 3 Al at 1.77–1.80 Å
O ×2 at 0.5478 0.2500 0.9995; neighbours 2 Al at 1.71 Å, 1 Sr at 2.56 Å
O ×4 at 0.3465 0.3746 0.7905; neighbours 3 Al at 1.76–1.81 Å
O ×2 at 0.6010 0.2500 0.7885; neighbours 3 Al at 1.80–1.83 Å, 1 Sr at 2.56 Å
O ×2 at 0.1894 0.2500 0.5996; neighbours 4 Al at 1.79–2.04 Å
O ×4 at 0.4549 0.1182 0.5988; neighbours 4 Al at 1.79–2.06 Å
O ×2 at 0.2975 0.2500 0.3890; neighbours 4 Al at 1.81–1.99 Å
O ×2 at 0.9081 0.7500 0.2171; neighbours 3 Al at 1.79 Å
Volume 606.3 Å³ per formula unit, formation energy -3.456 eV/atom